Crystal structures (calculated, from a machine-learned potential, ±3 kJ/mol per atom)

Na2Ba6Nb2V2O17
Space group P6_3/mmc (No. 194), 58 atoms in the conventional cell
Cell: a = 5.868 Å, c = 29.961 Å
Ba ×4; neighbours 9 O at 2.76–2.95 Å
Ba ×2; neighbours 12 O at 2.79–3.39 Å
Ba ×4; neighbours 10 O at 2.57–2.99 Å
Ba ×2; neighbours 12 O at 2.94–2.99 Å
Na ×4; neighbours 6 O at 2.24–2.36 Å
Nb ×4; neighbours 6 O at 1.87–2.13 Å
V ×4; neighbours 4 O at 1.70–1.72 Å
O ×4; neighbours 1 V at 1.70 Å, 4 Ba at 2.57–3.39 Å
O ×12; neighbours 1 Nb at 1.87 Å, 1 Na at 2.24 Å, 4 Ba at 2.87–2.99 Å
O ×6; neighbours 2 Nb at 2.13 Å, 4 Ba at 2.76–2.94 Å
O ×12; neighbours 1 V at 1.72 Å, 1 Na at 2.36 Å, 3 Ba at 2.79–2.99 Å
Volume 446.7 Å³ per formula unit, formation energy -8457 kJ/mol

TbCO4
Space group P2_12_12_1 (No. 19), 24 atoms in the conventional cell
Cell: a = 4.808 Å, b = 7.125 Å, c = 8.493 Å
Tb ×4; neighbours 10 O at 2.25–3.13 Å
C ×4; neighbours 3 O at 1.27–1.29 Å
O ×4; neighbours 2 Tb at 2.25–2.27 Å
O ×4; neighbours 1 C at 1.27 Å, 2 Tb at 2.45–2.51 Å
O ×4; neighbours 1 C at 1.29 Å, 3 Tb at 2.51–2.71 Å
O ×4; neighbours 1 C at 1.28 Å, 3 Tb at 2.39–3.13 Å
Volume 72.7 Å³ per formula unit, formation energy -1297 kJ/mol


Crystal structures (±0.05 eV/atom)

Fe6H17P4O27
Space group C2/c (No. 15), 216 atoms in the conventional cell
Cell: a = 20.784 Å, b = 5.136 Å, c = 19.192 Å, β = 92.99 °
Fe ×4 at 0.7500 0.7500 0.0000
Fe ×4 at 0.0000 0.0000 0.0000
Fe ×8 at 0.5446 0.7825 0.1731
Fe ×8 at 0.6081 0.5403 0.4154
P ×8 at 0.6051 0.9735 0.0237
P ×8 at 0.9071 0.5513 0.1811
H ×8 at 0.6967 0.6885 0.4889
H ×8 at 0.5024 0.3654 0.3726
H ×8 at 0.7388 0.6900 0.2477
H ×8 at 0.6834 0.8768 0.2260
H ×8 at 0.7853 0.4890 0.1127
H ×8 at 0.7423 0.7128 0.1398
H ×8 at 0.6116 0.3130 0.2003
H ×8 at 0.6421 0.4648 0.1393
H ×4 at 0.0000 0.9263 0.2500
O ×8 at 0.6778 0.9870 0.0143
O ×8 at 0.9249 0.7499 0.0205
O ×8 at 0.9240 0.7340 0.5023
O ×8 at 0.5926 0.9337 0.1000
O ×8 at 0.9793 0.5562 0.1669
O ×8 at 0.6007 0.0017 0.2404
O ×8 at 0.8781 0.8165 0.1628
O ×8 at 0.6298 0.8457 0.3625
O ×8 at 0.5074 0.5412 0.3922
O ×8 at 0.6923 0.5239 0.4636
O ×4 at 0.5000 0.6142 0.2500
O ×8 at 0.8845 0.9850 0.3213
O ×8 at 0.7465 0.5902 0.1006
O ×8 at 0.7294 0.8497 0.2218
Volume 511.5 Å³ per formula unit, formation energy −1.671 eV/atom

---

Na6CaHf3Si2P4O24
Space group P1 (No. 1), 120 atoms in the conventional cell
Cell: a = 9.022 Å, b = 9.041 Å, c = 22.451 Å, α = 90.01 °, β = 90.50 °, γ = 119.89 °
Na: neighbours 5 to 8 O at 2.25–3.04 Å
Ca: neighbours 6 O at 2.19–2.48 Å
Hf: neighbours 6 O at 1.97–2.24 Å
Si: neighbours 4 O at 1.57–1.66 Å
P: neighbours 4 O at 1.49–1.57 Å
O: neighbours 0 to 1 P at 1.49–1.57 Å, 0 to 1 Ca at 2.19–2.48 Å, 0 to 3 Na at 2.25–3.04 Å, 0 to 1 Hf at 1.97–2.24 Å, 0 to 1 Si at 1.57–1.66 Å
Volume 529.2 Å³ per formula unit, formation energy −3.005 eV/atom

---

HgCSO3F3
Space group P-1 (No. 2), 18 atoms in the conventional cell
Cell: a = 5.122 Å, b = 5.146 Å, c = 10.074 Å, α = 94.20 °, β = 97.26 °, γ = 93.94 °
Hg ×2 at 0.1725 0.1324 0.5809
C ×2 at 0.3398 0.2410 0.1339
S ×2 at 0.3576 0.4323 0.2961
O ×2 at 0.4900 0.2738 0.3923
O ×2 at 0.4812 0.3297 0.7252
O ×2 at 0.9113 0.5241 0.6886
F ×2 at 0.1774 0.0291 0.1337
F ×2 at 0.5781 0.1707 0.1164
F ×2 at 0.2506 0.3794 0.0349
Volume 130.9 Å³ per formula unit, formation energy −1.372 eV/atom

---

Nd2Au2In
Space group P4/mbm (No. 127), 10 atoms in the conventional cell
Cell: a = 7.918 Å, c = 3.879 Å
Nd ×4 at 0.1732 0.6732 0.5000
In ×2 at 0.5000 0.5000 0.0000
Au ×4 at 0.6267 0.1267 0.0000
Volume 121.6 Å³ per formula unit, formation energy −0.813 eV/atom
Same arrangement of atoms: Er2Au2In, Ce2Rh2In, Ce2Ni2In, Pr2Rh2Cd

---

SrH16O10
Space group P2 (No. 3), 27 atoms in the conventional cell
Cell: a = 5.424 Å, b = 6.246 Å, c = 6.209 Å, β = 90.84 °
Sr ×1 at 0.5000 0.0246 0.0000
H ×2 at 0.2832 0.7412 0.6173
H ×2 at 0.0632 0.8333 0.7442
H ×2 at 0.2916 0.2976 0.3878
H ×2 at 0.2159 0.0629 0.4400
H ×2 at 0.2123 0.5934 0.0411
H ×2 at 0.2901 0.6376 0.2797
H ×2 at 0.2849 0.4083 0.7229
H ×2 at 0.0645 0.2802 0.8103
O ×2 at 0.3635 0.5221 0.4990
O ×2 at 0.2215 0.8754 0.6856
O ×2 at 0.2383 0.1601 0.3192
O ×2 at 0.2353 0.7101 0.1431
O ×2 at 0.2219 0.3404 0.8569
Volume 210.3 Å³ per formula unit, formation energy −1.244 eV/atom

---

SrNiPrDyO6
Space group F-43m (No. 216), 40 atoms in the conventional cell
Cell: a = 7.943 Å
Sr ×4 at 0.0000 0.0000 0.0000
Pr ×4 at 0.5000 0.5000 0.5000
Dy ×4 at 0.2500 0.7500 0.7500
Ni ×4 at 0.7500 0.2500 0.2500
O ×24 at 0.7500 0.2500 0.4816
Volume 125.3 Å³ per formula unit, formation energy −2.727 eV/atom
Same arrangement of atoms: BaEuZrSnO6, NaEuBiTiO6, KLaZrTiO6, BaInZrSbO6